## Crystal structures (computed, from a machine-learned potential, ±1.2 kcal/mol per atom)

### KMgC2O10
Space group P1 (No. 1), 14 atoms in the conventional cell
Cell: a = 5.075 Å, b = 5.891 Å, c = 6.918 Å, α = 96.05 °, β = 105.71 °, γ = 96.50 °
K ×1 at 0.0366 0.9068 0.1077; neighbours 9 O at 2.62–3.10 Å
Mg ×1 at 0.7578 0.7908 0.5639; neighbours 5 O at 1.96–2.12 Å
C ×1 at 0.7219 0.2619 0.3673; neighbours 3 O at 1.23–1.29 Å
C ×1 at 0.3499 0.8170 0.6734; neighbours 3 O at 1.27–1.30 Å
O ×1 at 0.2490 0.4899 0.0428; neighbours 1 O at 1.21 Å, 1 K at 2.83 Å
O ×1 at 0.4076 0.3111 0.6934; neighbours 1 O at 1.21 Å
O ×1 at 0.7419 0.4713 0.4192; neighbours 1 C at 1.23 Å, 1 Mg at 2.02 Å
O ×1 at 0.3338 0.8033 0.4824; neighbours 1 C at 1.30 Å, 1 Mg at 2.08 Å, 1 K at 2.79 Å
O ×1 at 0.6337 0.3342 0.8137; neighbours 1 O at 1.21 Å
O ×1 at 0.1178 0.3996 0.1429; neighbours 1 O at 1.21 Å, 2 K at 2.86–3.09 Å
O ×1 at 0.8422 0.1129 0.4669; neighbours 1 C at 1.28 Å, 1 Mg at 2.12 Å, 1 K at 3.10 Å
O ×1 at 0.1385 0.8265 0.7381; neighbours 1 C at 1.27 Å, 1 Mg at 1.96 Å, 1 K at 2.75 Å
O ×1 at 0.5925 0.8209 0.7961; neighbours 1 C at 1.29 Å, 1 Mg at 2.00 Å, 1 K at 2.62 Å
O ×1 at 0.5768 0.1537 0.1921; neighbours 1 C at 1.29 Å, 2 K at 2.83–3.04 Å
Volume 195.8 Å³ per formula unit, formation energy -413 kcal/mol

### Li4Co5Cr3O16
Space group Cm (No. 8), 56 atoms in the conventional cell
Cell: a = 9.706 Å, b = 5.638 Å, c = 9.076 Å, β = 90.46 °
Li ×2 at 0.8300 0.5000 0.1094; neighbours 4 O at 1.88–1.90 Å
Li ×2 at 0.5071 0.5000 0.0042; neighbours 4 O at 1.69–1.98 Å
Li ×2 at 0.5068 0.5000 0.5011; neighbours 4 O at 1.70–1.92 Å
Li ×2 at 0.1637 0.5000 0.6040; neighbours 4 O at 1.87–1.90 Å
Cr ×4 at 0.9167 0.7468 0.7917; neighbours 6 O at 1.84–1.95 Å
Cr ×2 at 0.3331 0.5000 0.2943; neighbours 6 O at 1.85–1.96 Å
Co ×2 at 0.8308 0.5000 0.5156; neighbours 6 O at 1.91–1.96 Å
Co ×2 at 0.6722 0.5000 0.7848; neighbours 6 O at 1.87–1.96 Å
Co ×2 at 0.1642 0.5000 0.0205; neighbours 6 O at 1.89–1.98 Å
Co ×4 at 0.0869 0.7444 0.2873; neighbours 6 O at 1.86–1.95 Å
O ×4 at 0.9141 0.7510 0.3957; neighbours 1 Cr at 1.85 Å, 1 Li at 1.92 Å, 2 Co at 1.95 Å
O ×2 at 0.9761 0.5000 0.6580; neighbours 1 Li at 1.89 Å, 1 Co at 1.91 Å, 2 Cr at 1.94 Å
O ×2 at 0.8325 0.5000 0.9014; neighbours 1 Co at 1.87 Å, 1 Li at 1.89 Å, 2 Cr at 1.90 Å
O ×2 at 0.5019 0.5000 0.6881; neighbours 1 Li at 1.70 Å, 1 Co at 1.87 Å, 2 Cr at 1.90 Å
O ×2 at 0.5033 0.5000 0.1907; neighbours 1 Li at 1.69 Å, 2 Co at 1.87 Å, 1 Cr at 1.91 Å
O ×4 at 0.7598 0.7180 0.6571; neighbours 2 Co at 1.90–1.91 Å, 1 Li at 1.90 Å, 1 Cr at 1.95 Å
O ×2 at 0.3300 0.5000 0.8947; neighbours 2 Cr at 1.91 Å, 1 Li at 1.98 Å, 1 Co at 1.98 Å
O ×2 at 0.6673 0.5000 0.3957; neighbours 1 Li at 1.83 Å, 3 Co at 1.91 Å
O ×4 at 0.2387 0.7160 0.1584; neighbours 1 Li at 1.88 Å, 2 Co at 1.89 Å, 1 Cr at 1.96 Å
O ×2 at 0.1653 0.5000 0.3977; neighbours 2 Co at 1.86 Å, 1 Li at 1.87 Å, 1 Cr at 1.89 Å
O ×4 at 0.0806 0.7459 0.8949; neighbours 1 Cr at 1.84 Å, 1 Li at 1.89 Å, 2 Co at 1.96 Å
O ×2 at 0.0204 0.5000 0.1611; neighbours 3 Co at 1.90 Å, 1 Li at 1.90 Å
Volume 248.3 Å³ per formula unit, formation energy -1117 kcal/mol

### Ba2CuO6
Space group P1 (No. 1), 18 atoms in the conventional cell
Cell: a = 5.700 Å, b = 5.908 Å, c = 8.314 Å, α = 91.26 °, β = 95.41 °, γ = 92.49 °
Ba ×1 at 0.4828 0.4899 0.7537; neighbours 12 O at 2.74–3.59 Å
Ba ×1 at 0.0141 0.9775 0.7410; neighbours 12 O at 2.77–3.54 Å
Ba ×1 at 0.5006 0.5253 0.2471; neighbours 12 O at 2.64–3.30 Å
Ba ×1 at 0.0270 0.0176 0.2366; neighbours 12 O at 2.71–3.61 Å
Cu ×1 at 0.9960 0.5017 0.0025; neighbours 6 O at 1.83–1.85 Å
Cu ×1 at 0.4890 0.9939 0.5166; neighbours 6 O at 1.80–1.99 Å
O ×1 at 0.2597 0.2019 0.5115; neighbours 1 Cu at 1.83 Å, 4 Ba at 2.71–3.30 Å
O ×1 at 0.2065 0.7502 0.0069; neighbours 1 Cu at 1.85 Å, 4 Ba at 2.75–3.16 Å
O ×1 at 0.6742 0.7382 0.5181; neighbours 1 Cu at 1.88 Å, 4 Ba at 2.64–3.61 Å
O ×1 at 0.7574 0.2968 0.0378; neighbours 1 Cu at 1.83 Å, 4 Ba at 2.75–3.54 Å
O ×1 at 0.2811 0.7546 0.4989; neighbours 1 Cu at 1.80 Å, 4 Ba at 2.85–3.00 Å
O ×1 at 0.2153 0.2861 0.9818; neighbours 1 Cu at 1.84 Å, 4 Ba at 2.80–2.93 Å
O ×1 at 0.7057 0.1900 0.4241; neighbours 1 O at 1.44 Å, 1 Cu at 1.89 Å, 4 Ba at 2.73–3.59 Å
O ×1 at 0.8120 0.7494 0.9869; neighbours 1 Cu at 1.84 Å, 4 Ba at 2.74–3.20 Å
O ×1 at 0.5236 0.0297 0.7353; neighbours 1 Cu at 1.82 Å, 4 Ba at 2.74–3.20 Å
O ×1 at 0.0004 0.4445 0.7832; neighbours 1 Cu at 1.85 Å, 4 Ba at 2.78–3.17 Å
O ×1 at 0.5650 0.0673 0.2948; neighbours 1 O at 1.44 Å, 1 Cu at 1.99 Å, 4 Ba at 2.75–3.22 Å
O ×1 at 0.9896 0.4855 0.2233; neighbours 1 Cu at 1.84 Å, 4 Ba at 2.79–3.14 Å
Volume 139.2 Å³ per formula unit, formation energy -252 kcal/mol

### Li2CuO2
Space group Immm (No. 71), 10 atoms in the conventional cell
Cell: a = 2.848 Å, b = 3.622 Å, c = 9.326 Å
Li ×4 at 0.0000 0.5000 0.2139; neighbours 4 O at 1.93–1.95 Å
Cu ×2 at 0.5000 0.0000 0.0000; neighbours 4 O at 1.95 Å
O ×4 at 0.0000 0.0000 0.1425; neighbours 4 Li at 1.93–1.95 Å, 2 Cu at 1.95 Å
Volume 48.1 Å³ per formula unit, formation energy -187 kcal/mol

### CaB2H8
Space group Pbca (No. 61), 88 atoms in the conventional cell
Cell: a = 7.416 Å, b = 12.782 Å, c = 8.187 Å
Ca ×8 at 0.6386 0.8720 0.3745; neighbours 12 H at 2.28–2.60 Å, 6 B at 2.79–2.92 Å
B ×8 at 0.1764 0.9959 0.8385; neighbours 4 H at 1.21–1.23 Å, 3 Ca at 2.79–2.90 Å
B ×8 at 0.5239 0.2762 0.4141; neighbours 4 H at 1.22 Å, 3 Ca at 2.81–2.92 Å
H ×8 at 0.6570 0.2319 0.3604; neighbours 1 B at 1.22 Å, 1 Ca at 2.35 Å
H ×8 at 0.5251 0.2742 0.5627; neighbours 1 B at 1.22 Å, 1 Ca at 2.29 Å
H ×8 at 0.3905 0.2340 0.3570; neighbours 1 B at 1.22 Å, 2 Ca at 2.59 Å
H ×8 at 0.2060 0.9777 0.6957; neighbours 1 B at 1.21 Å, 1 Ca at 2.31 Å
H ×8 at 0.5232 0.3691 0.3805; neighbours 1 B at 1.22 Å, 2 Ca at 2.41–2.51 Å
H ×8 at 0.0260 0.9623 0.8673; neighbours 1 B at 1.22 Å, 2 Ca at 2.44–2.55 Å
H ×8 at 0.1829 0.0900 0.8696; neighbours 1 B at 1.23 Å, 2 Ca at 2.43 Å
H ×8 at 0.2919 0.9541 0.9204; neighbours 1 B at 1.21 Å, 1 Ca at 2.28 Å
Volume 97.0 Å³ per formula unit, formation energy -98 kcal/mol

### Fe8O17
Space group P2 (No. 3), 50 atoms in the conventional cell
Cell: a = 9.761 Å, b = 5.688 Å, c = 9.796 Å, β = 91.08 °
Fe ×2 at 0.1688 0.0069 0.6554; neighbours 6 O at 1.84–1.91 Å
Fe ×2 at 0.3521 0.0084 0.1667; neighbours 6 O at 1.86–1.88 Å
Fe ×2 at 0.6662 0.7590 0.1446; neighbours 6 O at 1.83–1.90 Å
Fe ×2 at 0.8445 0.7591 0.6605; neighbours 6 O at 1.87–2.08 Å
Fe ×2 at 0.1688 0.5114 0.6553; neighbours 6 O at 1.84–1.91 Å
Fe ×2 at 0.3522 0.5100 0.1675; neighbours 6 O at 1.84–1.88 Å
Fe ×2 at 0.6671 0.2592 0.1451; neighbours 6 O at 1.85–1.89 Å
Fe ×2 at 0.8507 0.2592 0.6614; neighbours 6 O at 1.93–2.10 Å
O ×2 at 0.2049 0.0091 0.8469; neighbours 3 Fe at 1.89 Å
O ×2 at 0.4559 0.0104 0.8458; neighbours 3 Fe at 1.86–1.88 Å
O ×2 at 0.1653 0.9975 0.2069; neighbours 3 Fe at 1.87–1.98 Å
O ×2 at 0.1708 0.0014 0.4676; neighbours 3 Fe at 1.84–1.95 Å
O ×2 at 0.7015 0.7585 0.3339; neighbours 3 Fe at 1.88–1.90 Å
O ×2 at 0.9537 0.7593 0.3325; neighbours 3 Fe at 1.85–1.97 Å
O ×2 at 0.6379 0.7578 0.7104; neighbours 3 Fe at 1.85–2.08 Å
O ×2 at 0.6638 0.7592 0.9574; neighbours 3 Fe at 1.83–1.88 Å
O ×2 at 0.2048 0.5092 0.8471; neighbours 3 Fe at 1.89 Å
O ×2 at 0.4558 0.5078 0.8468; neighbours 3 Fe at 1.86–1.88 Å
O ×2 at 0.1647 0.5210 0.2068; neighbours 3 Fe at 1.88–1.98 Å
O ×2 at 0.1701 0.5169 0.4676; neighbours 3 Fe at 1.84–1.94 Å
O ×2 at 0.7026 0.2599 0.3349; neighbours 3 Fe at 1.88–1.91 Å
O ×2 at 0.9517 0.2590 0.3361; neighbours 3 Fe at 1.86–1.93 Å
O ×2 at 0.6430 0.2604 0.7124; neighbours 3 Fe at 1.84–2.10 Å
O ×2 at 0.6687 0.2590 0.9568; neighbours 3 Fe at 1.85–1.88 Å
O ×1 at 0.5000 0.1358 0.5000; neighbours 1 O at 1.20 Å
O ×1 at 0.5000 0.9251 0.5000; neighbours 1 O at 1.20 Å
Volume 271.9 Å³ per formula unit, formation energy -669 kcal/mol